Relaxed crystal structure (calculated, from a machine-learned potential, ±5 kJ/mol per atom)

### MgEu
Space group Pm-3m (No. 221), 2 atoms in the conventional cell
Cell: a = 4.074 Å
Eu ×1 at 0.5000 0.5000 0.5000; neighbours 8 Mg at 3.53 Å, 6 Eu at 4.07 Å
Mg ×1 at 0.0000 0.0000 0.0000; neighbours 8 Eu at 3.53 Å
Volume 67.6 Å³ per formula unit, formation energy -17 kJ/mol
Same arrangement of atoms: VN, CaPd, LiPb, SmTl